Reactions of Na2O with oxides of group 5 (calculated, ±18 kJ/mol)

element	reaction	reaction energy per formula unit formed (kJ/mol)
V	V2O5 + 5 Na2O → 2 Na5VO5	-379
Nb	Nb2O5 + 5 Na2O → 2 Na5NbO5	-311
Ta	Ta2O5 + 5 Na2O → 2 Na5TaO5	-310

* * *

Reactions of Na2O with oxides of group 5 (±0.2 eV)

- V: reaction 3 V2O5 + Na2O ⟶ 2 NaV3O8, energy per formula unit of product -2.02 eV, change in volume -3.7 %
- Nb: reaction 3 Nb2O5 + Na2O ⟶ 2 NaNb3O8, energy per formula unit of product -1.64 eV, change in volume -9.3 %
- Ta: reaction 3 Ta2O5 + Na2O ⟶ 2 NaTa3O8, energy per formula unit of product -1.83 eV, change in volume -9.5 %

* * *

Reactions of Na2O with oxides of the pnictogens (±8 kJ/mol)

element,reaction,reaction energy per formula unit formed (kJ/mol)
P,P2O5 + Na2O ⟶ 2 NaPO3,-253
As,As2O5 + Na2O ⟶ 2 NaAsO3,-181
Sb,Sb2O5 + Na2O ⟶ 2 NaSbO3,-191

* * *

Reactions of Na2O with oxides of group 5 (±1.9 kcal/mol)

element,reaction,energy per formula unit of product (kcal/mol)
V,V2O5 + Na2O = 2 NaVO3,-40
Nb,Nb2O5 + Na2O = 2 NaNbO3,-35
Ta,Ta2O5 + Na2O = 2 NaTaO3,-37